# Crystal structures (calculated, machine-learned potential, ±3 kJ/mol per atom)

Li4Co2MnO7
Space group C2/m (No. 12), 56 atoms in the conventional cell
Cell: a = 14.828 Å, b = 2.807 Å, c = 12.354 Å, β = 118.06 °
Li ×2 at 0.0000 0.5000 0.0000; neighbours 6 O at 2.07–2.09 Å
Li ×4 at 0.3750 0.0000 0.3156; neighbours 6 O at 1.90–2.41 Å
Li ×4 at 0.7103 0.5000 0.5642; neighbours 6 O at 1.95–2.19 Å
Li ×4 at 0.5634 0.5000 0.8455; neighbours 6 O at 1.90–2.19 Å
Li ×2 at 0.5000 0.5000 0.5000; neighbours 6 O at 2.02–2.05 Å
Mn ×4 at 0.7851 0.5000 0.9252; neighbours 6 O at 1.88–1.96 Å, 2 Mn at 2.81 Å
Co ×4 at 0.1421 0.0000 0.2147; neighbours 6 O at 1.87–1.97 Å
Co ×4 at 0.5710 0.0000 0.3600; neighbours 6 O at 1.81–2.00 Å
O ×4 at 0.8835 0.0000 0.9568; neighbours 2 Mn at 1.93 Å, 1 Co at 1.97 Å, 3 Li at 2.09–2.19 Å
O ×4 at 0.2392 0.5000 0.2383; neighbours 1 Mn at 1.88 Å, 2 Co at 1.93 Å, 3 Li at 2.19–2.26 Å
O ×4 at 0.6083 0.0000 0.5224; neighbours 1 Co at 1.81 Å, 5 Li at 1.90–2.05 Å
O ×4 at 0.4529 0.0000 0.8137; neighbours 3 Co at 1.90–2.00 Å, 3 Li at 2.05–2.07 Å
O ×4 at 0.3119 0.0000 0.0963; neighbours 3 Mn at 1.94–1.96 Å, 3 Li at 2.16–2.41 Å
O ×4 at 0.6660 0.5000 0.3776; neighbours 3 Co at 1.87–1.93 Å, 3 Li at 2.08–2.15 Å
O ×4 at 0.5251 0.5000 0.6755; neighbours 2 Co at 1.90 Å, 4 Li at 1.90–2.02 Å
Volume 113.4 Å³ per formula unit, formation energy -2494 kJ/mol

Li7Co3Mn2O12
Space group C2/m (No. 12), 48 atoms in the conventional cell
Cell: a = 14.813 Å, b = 2.822 Å, c = 10.040 Å, β = 110.53 °
Li ×4 at 0.0011 0.0000 0.7907; neighbours 5 O at 1.87–2.32 Å
Li ×4 at 0.3367 0.0000 0.0661; neighbours 6 O at 1.88–2.27 Å
Li ×4 at 0.1591 0.5000 0.4073; neighbours 6 O at 1.90–2.16 Å
Li ×2 at 0.5000 0.0000 0.0000; neighbours 6 O at 2.05 Å
Mn ×4 at 0.1667 0.0000 0.6684; neighbours 6 O at 1.85–1.93 Å
Co ×2 at 0.5000 0.0000 0.5000; neighbours 6 O at 1.92 Å
Co ×4 at 0.3356 0.5000 0.8346; neighbours 6 O at 1.84–2.05 Å
O ×4 at 0.0864 0.5000 0.6944; neighbours 2 Mn at 1.92 Å, 1 Co at 1.92 Å, 3 Li at 2.27–2.32 Å
O ×4 at 0.4069 0.5000 0.0257; neighbours 1 Co at 1.84 Å, 5 Li at 1.87–2.05 Å
O ×4 at 0.2587 0.0000 0.3713; neighbours 2 Mn at 1.92 Å, 1 Co at 2.05 Å, 3 Li at 2.13–2.16 Å
O ×4 at 0.4205 0.5000 0.5268; neighbours 2 Co at 1.92 Å, 1 Mn at 1.93 Å, 2 Li at 2.09 Å
O ×4 at 0.2497 0.0000 0.8556; neighbours 1 Mn at 1.85 Å, 2 Co at 1.96 Å, 3 Li at 2.05–2.23 Å
O ×4 at 0.0925 0.5000 0.2070; neighbours 2 Co at 1.90 Å, 4 Li at 1.90–2.05 Å
Volume 196.5 Å³ per formula unit, formation energy -4360 kJ/mol

Li9Co5Mn2O16
Space group Cm (No. 8), 64 atoms in the conventional cell
Cell: a = 20.660 Å, b = 2.830 Å, c = 9.806 Å, β = 113.61 °
Li ×2 at 0.6194 0.0000 0.1848; neighbours 6 O at 1.96–2.19 Å
Li ×2 at 0.8877 0.0000 0.5766; neighbours 6 O at 1.92–2.29 Å
Li ×2 at 0.6199 0.5000 0.9240; neighbours 6 O at 1.89–2.26 Å
Li ×2 at 0.6158 0.5000 0.4353; neighbours 6 O at 1.91–2.27 Å
Li ×2 at 0.8773 0.5000 0.8097; neighbours 6 O at 1.95–2.19 Å
Li ×2 at 0.6242 0.0000 0.6880; neighbours 6 O at 1.95–2.18 Å
Li ×2 at 0.8753 0.0000 0.0644; neighbours 6 O at 1.96–2.15 Å
Li ×2 at 0.8862 0.5000 0.3179; neighbours 6 O at 1.89–2.29 Å
Li ×2 at 0.9979 0.5000 0.7509; neighbours 6 O at 2.03–2.11 Å
Mn ×2 at 0.9979 0.0000 0.9913; neighbours 6 O at 1.78–1.99 Å
Mn ×2 at 0.7506 0.5000 0.3756; neighbours 6 O at 1.90–1.92 Å
Co ×2 at 0.7500 0.0000 0.1240; neighbours 6 O at 1.89–1.94 Å
Co ×2 at 0.5051 0.5000 0.5279; neighbours 6 O at 1.77–2.31 Å
Co ×2 at 0.7495 0.5000 0.8749; neighbours 6 O at 1.92 Å
Co ×2 at 0.9994 0.5000 0.2470; neighbours 6 O at 1.88–1.94 Å
Co ×2 at 0.7494 0.0000 0.6258; neighbours 6 O at 1.90–1.96 Å
O ×2 at 0.5558 0.0000 0.9739; neighbours 2 Mn at 1.90 Å, 4 Li at 1.96–2.13 Å
O ×2 at 0.8032 0.0000 0.3385; neighbours 2 Mn at 1.91 Å, 1 Co at 1.94 Å, 3 Li at 2.29 Å
O ×2 at 0.5657 0.5000 0.7163; neighbours 1 Co at 1.77 Å, 5 Li at 1.89–2.11 Å
O ×2 at 0.5544 0.5000 0.2095; neighbours 2 Co at 1.94 Å, 1 Mn at 1.99 Å, 3 Li at 2.03–2.06 Å
O ×2 at 0.8026 0.5000 0.5849; neighbours 1 Mn at 1.90 Å, 2 Co at 1.93 Å, 3 Li at 2.13–2.28 Å
O ×2 at 0.5568 0.0000 0.4515; neighbours 3 Co at 1.88–2.09 Å, 3 Li at 1.91–2.18 Å
O ×2 at 0.8020 0.0000 0.8349; neighbours 3 Co at 1.90–1.92 Å, 3 Li at 2.15–2.19 Å
O ×2 at 0.8027 0.5000 0.0866; neighbours 3 Co at 1.91 Å, 3 Li at 2.14–2.23 Å
O ×2 at 0.6958 0.0000 0.4090; neighbours 2 Mn at 1.92 Å, 1 Co at 1.96 Å, 3 Li at 2.13–2.27 Å
O ×2 at 0.9401 0.0000 0.7992; neighbours 1 Mn at 1.78 Å, 5 Li at 1.95–2.03 Å
O ×2 at 0.6963 0.5000 0.1655; neighbours 1 Mn at 1.91 Å, 2 Co at 1.94 Å, 3 Li at 2.19–2.26 Å
O ×2 at 0.6970 0.5000 0.6628; neighbours 3 Co at 1.90–1.92 Å, 3 Li at 2.15–2.19 Å
O ×2 at 0.9443 0.5000 0.0340; neighbours 1 Co at 1.94 Å, 2 Mn at 1.94 Å, 3 Li at 2.08–2.11 Å
O ×2 at 0.6973 0.0000 0.9163; neighbours 3 Co at 1.89–1.92 Å, 3 Li at 2.14–2.16 Å
O ×2 at 0.9437 0.0000 0.2726; neighbours 3 Co at 1.90–2.31 Å, 3 Li at 1.96–2.01 Å
O ×2 at 0.9367 0.5000 0.5264; neighbours 4 Li at 1.89–2.05 Å, 2 Co at 2.00 Å
Volume 262.7 Å³ per formula unit, formation energy -5753 kJ/mol

Li7Co3Mn2O12
Space group P1 (No. 1), 24 atoms in the conventional cell
Cell: a = 2.834 Å, b = 7.557 Å, c = 9.980 Å, α = 110.16 °, β = 90.97 °, γ = 98.98 °
Li ×1 at 0.1773 0.3323 0.9075; neighbours 6 O at 1.93–2.14 Å
Li ×1 at 0.8583 0.6816 0.5789; neighbours 6 O at 1.91–2.36 Å
Li ×1 at 0.4667 0.9955 0.2829; neighbours 5 O at 1.95–2.39 Å
Li ×1 at 0.8191 0.6782 0.0863; neighbours 6 O at 1.97–2.19 Å
Li ×1 at 0.5216 0.9920 0.7188; neighbours 6 O at 1.89–2.41 Å
Li ×1 at 0.1619 0.3368 0.4298; neighbours 6 O at 1.94–2.26 Å
Li ×1 at 0.9891 0.9904 0.5028; neighbours 6 O at 1.98–2.17 Å
Mn ×1 at 0.9969 0.9939 0.9957; neighbours 6 O at 1.87–2.14 Å
Mn ×1 at 0.6939 0.3400 0.1688; neighbours 6 O at 1.86–1.93 Å
Co ×1 at 0.6576 0.3258 0.6618; neighbours 6 O at 1.79–1.97 Å
Co ×1 at 0.3420 0.6747 0.3371; neighbours 6 O at 1.83–2.02 Å
Co ×1 at 0.3087 0.6604 0.8308; neighbours 6 O at 1.88–1.94 Å
O ×1 at 0.6282 0.1729 0.9723; neighbours 3 Mn at 1.90–2.14 Å, 3 Li at 2.07–2.41 Å
O ×1 at 0.2231 0.4879 0.6402; neighbours 3 Co at 1.88–1.93 Å, 3 Li at 2.00–2.36 Å
O ×1 at 0.8979 0.8155 0.2952; neighbours 2 Co at 1.90 Å, 4 Li at 1.97–2.02 Å
O ×1 at 0.2542 0.4883 0.1330; neighbours 2 Mn at 1.91 Å, 1 Co at 2.02 Å, 3 Li at 2.14–2.19 Å
O ×1 at 0.8741 0.8177 0.7998; neighbours 2 Co at 1.93 Å, 1 Mn at 1.94 Å, 3 Li at 2.08–2.41 Å
O ×1 at 0.5937 0.1862 0.4751; neighbours 1 Co at 1.79 Å, 5 Li at 1.94–2.17 Å
O ×1 at 0.7455 0.5066 0.8608; neighbours 3 Co at 1.91–1.97 Å, 3 Li at 2.08–2.16 Å
O ×1 at 0.4133 0.8178 0.5286; neighbours 1 Co at 1.83 Å, 5 Li at 1.89–2.00 Å
O ×1 at 0.1280 0.1848 0.2004; neighbours 3 Mn at 1.92–2.04 Å, 2 Li at 2.17–2.20 Å
O ×1 at 0.3718 0.8290 0.0300; neighbours 2 Mn at 1.87–2.11 Å, 1 Co at 1.94 Å, 3 Li at 2.00–2.39 Å
O ×1 at 0.1049 0.1855 0.7045; neighbours 2 Co at 1.89 Å, 4 Li at 1.93–2.07 Å
O ×1 at 0.7723 0.5059 0.3589; neighbours 1 Mn at 1.86 Å, 2 Co at 1.96 Å, 3 Li at 2.10–2.26 Å
Volume 197.6 Å³ per formula unit, formation energy -4332 kJ/mol

Li9Co5Mn2O16
Space group C2 (No. 5), 64 atoms in the conventional cell
Cell: a = 9.918 Å, b = 11.233 Å, c = 4.857 Å, β = 109.21 °
Li ×4 at 0.2383 0.8736 0.9819; neighbours 6 O at 1.95–2.18 Å
Li ×4 at 0.7337 0.2525 0.4978; neighbours 6 O at 1.97–2.24 Å
Li ×4 at 0.7420 0.1245 0.9983; neighbours 6 O at 1.95–2.16 Å
Li ×4 at 0.7535 0.9986 0.4962; neighbours 6 O at 2.05–2.15 Å
Li ×2 at 0.5000 0.3712 0.5000; neighbours 6 O at 1.99–2.07 Å
Mn ×2 at 0.5000 0.4945 0.0000; neighbours 6 O at 1.84–1.99 Å
Mn ×2 at 0.5000 0.7508 0.0000; neighbours 6 O at 1.90–1.91 Å
Co ×2 at 0.5000 0.0007 0.0000; neighbours 6 O at 1.90–1.94 Å
Co ×2 at 0.5000 0.8758 0.5000; neighbours 6 O at 1.89–1.92 Å
Co ×2 at 0.5000 0.2505 0.0000; neighbours 6 O at 1.92–1.93 Å
Co ×2 at 0.5000 0.1260 0.5000; neighbours 6 O at 1.90–1.94 Å
Co ×2 at 0.5000 0.6247 0.5000; neighbours 6 O at 1.89–1.94 Å
O ×4 at 0.6154 0.3783 0.2240; neighbours 1 Mn at 1.84 Å, 1 Co at 1.93 Å, 4 Li at 1.95–2.05 Å
O ×4 at 0.6103 0.8736 0.2409; neighbours 1 Mn at 1.90 Å, 2 Co at 1.92–1.94 Å, 3 Li at 2.09–2.14 Å
O ×4 at 0.6149 0.2430 0.7511; neighbours 2 Co at 1.90–1.92 Å, 4 Li at 1.95–2.00 Å
O ×4 at 0.6090 0.7509 0.7444; neighbours 1 Mn at 1.90 Å, 2 Co at 1.92 Å, 3 Li at 2.13–2.24 Å
O ×4 at 0.6080 0.1241 0.2386; neighbours 3 Co at 1.90–1.92 Å, 3 Li at 2.04–2.11 Å
O ×4 at 0.6099 0.6271 0.2420; neighbours 2 Mn at 1.91–1.99 Å, 1 Co at 1.91 Å, 3 Li at 2.10–2.17 Å
O ×4 at 0.6080 0.9979 0.7395; neighbours 3 Co at 1.89–1.94 Å, 3 Li at 2.07–2.18 Å
O ×4 at 0.1135 0.0087 0.7545; neighbours 1 Co at 1.89 Å, 1 Mn at 1.90 Å, 4 Li at 2.01–2.07 Å
Volume 255.5 Å³ per formula unit, formation energy -5882 kJ/mol

Li6CoMn3O10
Space group Cm (No. 8), 40 atoms in the conventional cell
Cell: a = 9.620 Å, b = 2.822 Å, c = 13.109 Å, β = 103.70 °
Li ×2 at 0.8031 0.5000 0.0904; neighbours 6 O at 1.98–2.46 Å
Li ×2 at 0.8928 0.0000 0.3185; neighbours 5 O at 1.95–2.11 Å
Li ×2 at 0.9973 0.5000 0.5149; neighbours 6 O at 1.97–2.26 Å
Li ×2 at 0.1147 0.0000 0.6879; neighbours 5 O at 2.03–2.08 Å
Li ×2 at 0.2011 0.5000 0.8850; neighbours 6 O at 1.94–2.30 Å
Li ×2 at 0.2979 0.5000 0.5988; neighbours 6 O at 2.05–2.15 Å
Mn ×2 at 0.0058 0.0000 0.9945; neighbours 6 O at 1.81–2.06 Å
Mn ×2 at 0.1883 0.0000 0.4131; neighbours 6 O at 1.76–2.17 Å
Mn ×2 at 0.0994 0.5000 0.2031; neighbours 6 O at 1.92–2.21 Å
Co ×2 at 0.9043 0.5000 0.7745; neighbours 6 O at 1.76–2.52 Å
O ×2 at 0.3728 0.0000 0.9600; neighbours 2 Mn at 1.89 Å, 3 Li at 1.98–2.22 Å, 1 Co at 2.52 Å
O ×2 at 0.9671 0.0000 0.1427; neighbours 3 Mn at 1.94–2.06 Å, 2 Li at 2.11 Å
O ×2 at 0.0524 0.5000 0.3565; neighbours 3 Mn at 1.95–2.16 Å, 3 Li at 2.06–2.26 Å
O ×2 at 0.1466 0.0000 0.5364; neighbours 1 Mn at 1.76 Å, 5 Li at 1.99–2.08 Å
O ×2 at 0.2603 0.5000 0.7537; neighbours 4 Li at 1.94–2.15 Å, 2 Co at 1.95 Å
O ×2 at 0.7317 0.5000 0.2584; neighbours 3 Mn at 1.92–2.17 Å, 3 Li at 2.11–2.46 Å
O ×2 at 0.8222 0.0000 0.4465; neighbours 2 Mn at 1.89 Å, 4 Li at 1.95–2.22 Å
O ×2 at 0.9571 0.5000 0.6551; neighbours 1 Co at 1.76 Å, 5 Li at 1.97–2.08 Å
O ×2 at 0.0429 0.0000 0.8651; neighbours 1 Mn at 1.81 Å, 2 Li at 2.05 Å, 2 Co at 2.10 Å
O ×2 at 0.6423 0.0000 0.0448; neighbours 3 Mn at 1.93–2.21 Å, 3 Li at 2.07–2.30 Å
Volume 172.9 Å³ per formula unit, formation energy -3910 kJ/mol

Li9Co5Mn2O16
Space group C2/m (No. 12), 64 atoms in the conventional cell
Cell: a = 12.358 Å, b = 2.827 Å, c = 14.973 Å, β = 91.55 °
Li ×4 at 0.1821 0.0000 0.5684; neighbours 6 O at 2.00–2.21 Å
Li ×4 at 0.4383 0.0000 0.3048; neighbours 6 O at 2.06–2.09 Å
Li ×4 at 0.4388 0.5000 0.8259; neighbours 6 O at 1.89–2.27 Å
Li ×4 at 0.3212 0.0000 0.9442; neighbours 6 O at 2.05–2.23 Å
Li ×2 at 0.0000 0.0000 0.0000; neighbours 6 O at 2.03 Å
Mn ×4 at 0.3726 0.5000 0.6272; neighbours 6 O at 1.88–1.92 Å
Co ×2 at 0.5000 0.0000 0.5000; neighbours 6 O at 2.04–2.10 Å
Co ×4 at 0.2518 0.5000 0.2470; neighbours 6 O at 1.88–1.95 Å
Co ×4 at 0.3775 0.0000 0.1215; neighbours 6 O at 1.81–1.97 Å
O ×4 at 0.3403 0.0000 0.5438; neighbours 2 Mn at 1.92 Å, 3 Li at 2.00–2.21 Å, 1 Co at 2.10 Å
O ×4 at 0.4803 0.5000 0.4023; neighbours 1 Mn at 1.88 Å, 2 Co at 2.04 Å, 3 Li at 2.07–2.09 Å
O ×4 at 0.1039 0.5000 0.2883; neighbours 2 Mn at 1.91 Å, 1 Co at 1.94 Å, 3 Li at 2.07–2.27 Å
O ×4 at 0.2253 0.5000 0.6646; neighbours 1 Mn at 1.92 Å, 2 Co at 1.95 Å, 3 Li at 2.08 Å
O ×4 at 0.1039 0.0000 0.7896; neighbours 3 Co at 1.88–1.95 Å, 3 Li at 2.06–2.13 Å
O ×4 at 0.4796 0.0000 0.9033; neighbours 1 Co at 1.81 Å, 5 Li at 1.89–2.07 Å
O ×4 at 0.2281 0.0000 0.1650; neighbours 3 Co at 1.89–1.97 Å, 3 Li at 2.07–2.23 Å
O ×4 at 0.3439 0.5000 0.0429; neighbours 2 Co at 1.88 Å, 4 Li at 2.05 Å
Volume 261.4 Å³ per formula unit, formation energy -5659 kJ/mol

Li9Co5Mn2O16
Space group P1 (No. 1), 32 atoms in the conventional cell
Cell: a = 6.335 Å, b = 6.341 Å, c = 7.435 Å, α = 75.47 °, β = 65.30 °, γ = 71.53 °
Li ×1 at 0.4398 0.0663 0.6865; neighbours 6 O at 2.00–2.09 Å
Li ×1 at 0.9399 0.5614 0.1925; neighbours 6 O at 2.00–2.12 Å
Li ×1 at 0.5603 0.9294 0.3065; neighbours 6 O at 2.01–2.18 Å
Li ×1 at 0.0634 0.4390 0.8123; neighbours 6 O at 1.98–2.10 Å
Li ×1 at 0.6664 0.8062 0.9553; neighbours 6 O at 1.98–2.22 Å
Li ×1 at 0.1926 0.3254 0.4254; neighbours 6 O at 2.01–2.20 Å
Li ×1 at 0.8193 0.6859 0.5536; neighbours 6 O at 2.04–2.14 Å
Li ×1 at 0.3162 0.1862 0.0663; neighbours 6 O at 1.97–2.12 Å
Li ×1 at 0.2562 0.7433 0.2477; neighbours 6 O at 1.98–2.07 Å
Mn ×1 at 0.0023 0.9964 0.0067; neighbours 6 O at 1.85–1.95 Å
Mn ×1 at 0.1277 0.8738 0.6174; neighbours 6 O at 1.84–1.98 Å
Co ×1 at 0.5005 0.5019 0.4977; neighbours 6 O at 1.89–1.93 Å
Co ×1 at 0.6221 0.3768 0.1260; neighbours 6 O at 1.89–1.96 Å
Co ×1 at 0.7490 0.2509 0.7501; neighbours 6 O at 1.90–1.93 Å
Co ×1 at 0.3737 0.6245 0.8774; neighbours 6 O at 1.88–1.96 Å
Co ×1 at 0.8762 0.1252 0.3746; neighbours 6 O at 1.91 Å
O ×1 at 0.3264 0.9030 0.9643; neighbours 1 Mn at 1.86 Å, 1 Co at 1.92 Å, 4 Li at 2.00–2.09 Å
O ×1 at 0.8259 0.3915 0.4800; neighbours 3 Co at 1.90 Å, 3 Li at 2.06–2.10 Å
O ×1 at 0.4503 0.7717 0.6008; neighbours 1 Mn at 1.90 Å, 2 Co at 1.93–1.96 Å, 3 Li at 2.08–2.12 Å
O ×1 at 0.9568 0.2640 0.1014; neighbours 1 Mn at 1.89 Å, 2 Co at 1.92–1.96 Å, 3 Li at 2.09–2.12 Å
O ×1 at 0.5951 0.6333 0.2263; neighbours 2 Co at 1.89 Å, 4 Li at 1.98–2.03 Å
O ×1 at 0.0774 0.1424 0.7302; neighbours 1 Co at 1.93 Å, 2 Mn at 1.95 Å, 3 Li at 2.08–2.20 Å
O ×1 at 0.6992 0.5158 0.8531; neighbours 3 Co at 1.90–1.92 Å, 3 Li at 2.08–2.14 Å
O ×1 at 0.2000 0.0291 0.3635; neighbours 1 Mn at 1.84 Å, 1 Co at 1.92 Å, 4 Li at 2.03–2.10 Å
O ×1 at 0.5499 0.2358 0.3971; neighbours 3 Co at 1.90 Å, 3 Li at 2.08–2.18 Å
O ×1 at 0.0431 0.7343 0.8998; neighbours 2 Mn at 1.92–1.98 Å, 1 Co at 1.93 Å, 3 Li at 2.08–2.16 Å
O ×1 at 0.6743 0.1039 0.0204; neighbours 2 Co at 1.92–1.95 Å, 1 Mn at 1.94 Å, 3 Li at 2.06–2.08 Å
O ×1 at 0.1643 0.6058 0.5395; neighbours 1 Mn at 1.85 Å, 1 Co at 1.93 Å, 4 Li at 1.98–2.08 Å
O ×1 at 0.7986 0.9817 0.6461; neighbours 1 Mn at 1.91 Å, 2 Co at 1.92 Å, 3 Li at 2.07–2.22 Å
O ×1 at 0.3023 0.4696 0.1395; neighbours 2 Co at 1.88 Å, 4 Li at 1.97–2.07 Å
O ×1 at 0.9055 0.8659 0.2708; neighbours 1 Mn at 1.85 Å, 1 Co at 1.91 Å, 4 Li at 2.01–2.07 Å
O ×1 at 0.4252 0.3595 0.7711; neighbours 3 Co at 1.90–1.93 Å, 3 Li at 2.07–2.12 Å
Volume 254.9 Å³ per formula unit, formation energy -5903 kJ/mol